Crystal structures (computed, ±0.05 eV/atom)

### NaCrCSO7
Space group P1 (No. 1), 22 atoms in the conventional cell
Cell: a = 4.731 Å, b = 6.176 Å, c = 9.018 Å, α = 88.94 °, β = 86.08 °, γ = 85.50 °
Na ×1 at 0.9929 0.6370 0.1099; neighbours 6 O at 2.37–2.99 Å
Na ×1 at 0.0448 0.1111 0.8843; neighbours 6 O at 2.41–2.64 Å
Cr ×1 at 0.2531 0.2294 0.3361; neighbours 6 O at 1.92–2.01 Å
Cr ×1 at 0.7405 0.7482 0.6632; neighbours 6 O at 1.94–2.01 Å
C ×1 at 0.4501 0.2087 0.0886; neighbours 3 O at 1.23–1.33 Å
C ×1 at 0.5537 0.7619 0.9123; neighbours 3 O at 1.23–1.32 Å
S ×1 at 0.2883 0.7277 0.4255; neighbours 4 O at 1.46–1.47 Å
S ×1 at 0.7032 0.2531 0.5753; neighbours 4 O at 1.46–1.48 Å
O ×1 at 0.4556 0.7400 0.0410; neighbours 1 C at 1.23 Å, 2 Na at 2.37–2.68 Å
O ×1 at 0.1742 0.2536 0.1249; neighbours 1 C at 1.33 Å, 1 Cr at 1.97 Å, 2 Na at 2.46–2.49 Å
O ×1 at 0.5896 0.1727 0.2074; neighbours 1 C at 1.30 Å, 1 Cr at 1.92 Å
O ×1 at 0.1649 0.9204 0.3485; neighbours 1 S at 1.47 Å, 1 Cr at 1.98 Å, 1 Na at 2.99 Å
O ×1 at 0.2924 0.5483 0.3197; neighbours 1 S at 1.47 Å, 1 Cr at 1.99 Å, 1 Na at 2.47 Å
O ×1 at 0.8717 0.3048 0.4398; neighbours 1 S at 1.46 Å, 1 Cr at 2.00 Å
O ×1 at 0.5803 0.7602 0.4623; neighbours 1 S at 1.47 Å, 1 Cr at 2.01 Å
O ×1 at 0.4139 0.2134 0.5375; neighbours 1 S at 1.47 Å, 1 Cr at 2.01 Å
O ×1 at 0.1219 0.6764 0.5619; neighbours 1 S at 1.46 Å, 1 Cr at 1.99 Å
O ×1 at 0.8295 0.0588 0.6517; neighbours 1 S at 1.48 Å, 1 Cr at 2.00 Å, 1 Na at 2.43 Å
O ×1 at 0.6927 0.4312 0.6813; neighbours 1 S at 1.47 Å, 1 Cr at 1.99 Å
O ×1 at 0.4068 0.8092 0.7966; neighbours 1 C at 1.31 Å, 1 Cr at 1.94 Å, 1 Na at 2.53 Å
O ×1 at 0.8289 0.7365 0.8725; neighbours 1 C at 1.32 Å, 1 Cr at 1.96 Å, 2 Na at 2.38–2.61 Å
O ×1 at 0.5510 0.2017 0.9594; neighbours 1 C at 1.23 Å, 2 Na at 2.41–2.64 Å
Volume 131.0 Å³ per formula unit, formation energy −1.836 eV/atom

### Na2CrSiCO7
Space group P2_1/m (No. 11), 24 atoms in the conventional cell
Cell: a = 5.124 Å, b = 6.328 Å, c = 8.883 Å, β = 91.12 °
Na ×4 at 0.7405 0.0121 0.7673; neighbours 7 O at 2.22–2.95 Å
Cr ×2 at 0.3038 0.7500 0.6506; neighbours 6 O at 1.82–2.02 Å
Si ×2 at 0.2000 0.2500 0.5725; neighbours 4 O at 1.62 Å
C ×2 at 0.2183 0.7500 0.9182; neighbours 3 O at 1.23–1.31 Å
O ×2 at 0.8255 0.2500 0.9456; neighbours 1 C at 1.23 Å, 2 Na at 2.22 Å
O ×2 at 0.4503 0.7500 0.8606; neighbours 1 C at 1.30 Å, 1 Cr at 2.00 Å, 2 Na at 2.39 Å
O ×2 at 0.0349 0.7500 0.8135; neighbours 1 C at 1.31 Å, 1 Cr at 2.02 Å, 2 Na at 2.27 Å
O ×2 at 0.6386 0.7500 0.5842; neighbours 1 Si at 1.63 Å, 1 Cr at 1.82 Å, 2 Na at 2.37 Å
O ×2 at 0.8870 0.2500 0.5409; neighbours 1 Si at 1.62 Å, 1 Cr at 1.95 Å, 2 Na at 2.63 Å
O ×4 at 0.2853 0.0419 0.6687; neighbours 1 Si at 1.63 Å, 1 Cr at 1.86 Å, 2 Na at 2.48–2.95 Å
Volume 144.0 Å³ per formula unit, formation energy −2.209 eV/atom

### Nb3Cr3C
Space group Fd-3m (No. 227), 112 atoms in the conventional cell, origin choice 2
Cell: a = 11.531 Å
Nb ×48 at 0.6250 0.1250 0.4333; neighbours 2 C at 2.18 Å, 6 Cr at 2.79–2.94 Å, 8 Nb at 3.04–3.13 Å
Cr ×16 at 0.2500 0.2500 0.5000; neighbours 6 Cr at 2.47 Å, 6 Nb at 2.94 Å
Cr ×32 at 0.7953 0.9547 0.4547; neighbours 6 Cr at 2.47–2.60 Å, 6 Nb at 2.79–2.94 Å
C ×16 at 0.7500 0.2500 0.5000; neighbours 6 Nb at 2.18 Å
Volume 95.8 Å³ per formula unit, formation energy −0.252 eV/atom

### NdCr2Si2C
Space group P4/mmm (No. 123), 6 atoms in the conventional cell
Cell: a = 3.986 Å, c = 5.316 Å
Nd ×1 at 0.0000 0.0000 0.5000; neighbours 2 C at 2.66 Å, 8 Si at 3.07 Å, 8 Cr at 3.32 Å, 4 Nd at 3.99 Å
Cr ×2 at 0.0000 0.5000 0.0000; neighbours 2 C at 1.99 Å, 4 Si at 2.46 Å, 4 Cr at 2.82 Å, 4 Nd at 3.32 Å
Si ×2 at 0.5000 0.5000 0.2715; neighbours 1 Si at 2.43 Å, 4 Cr at 2.46 Å, 4 Nd at 3.07 Å
C ×1 at 0.0000 0.0000 0.0000; neighbours 4 Cr at 1.99 Å, 2 Nd at 2.66 Å
Volume 84.5 Å³ per formula unit, formation energy −0.480 eV/atom

### CrC6O6
Space group Pnma (No. 62), 52 atoms in the conventional cell
Cell: a = 12.088 Å, b = 11.265 Å, c = 6.330 Å
Cr ×4 at 0.1244 0.2500 0.0685; neighbours 6 O at 1.96–1.98 Å
C ×8 at 0.7746 0.4482 0.6240; neighbours 1 O at 1.15 Å
C ×8 at 0.4729 0.0513 0.2466; neighbours 1 O at 1.15 Å
C ×4 at 0.5189 0.7500 0.1564; neighbours 1 O at 1.15 Å
C ×4 at 0.7255 0.7500 0.5328; neighbours 1 O at 1.15 Å
O ×8 at 0.2208 0.1257 0.9466; neighbours 1 C at 1.15 Å, 1 Cr at 1.98 Å
O ×8 at 0.4720 0.6257 0.6873; neighbours 1 C at 1.15 Å, 1 Cr at 1.97 Å
O ×4 at 0.0343 0.2500 0.8064; neighbours 1 C at 1.15 Å, 1 Cr at 1.98 Å
O ×4 at 0.2165 0.2500 0.3233; neighbours 1 C at 1.15 Å, 1 Cr at 1.96 Å
Volume 215.5 Å³ per formula unit, formation energy −0.147 eV/atom

### CrC10O4
Space group P1 (No. 1), 60 atoms in the conventional cell
Cell: a = 6.573 Å, b = 11.876 Å, c = 12.631 Å, α = 111.55 °, β = 98.79 °, γ = 95.27 °
Cr ×1 at 0.8994 0.6088 0.8887; neighbours 4 O at 1.98–2.01 Å
Cr ×1 at 0.1126 0.3894 0.1118; neighbours 4 O at 2.00–2.02 Å
Cr ×1 at 0.5261 0.3268 0.8191; neighbours 4 O at 2.00–2.03 Å
Cr ×1 at 0.4696 0.6768 0.1811; neighbours 4 O at 2.00–2.02 Å
C ×1 at 0.9363 0.2802 0.6151; neighbours 3 C at 1.38–1.47 Å
C ×1 at 0.0576 0.7178 0.3828; neighbours 3 C at 1.38–1.47 Å
C ×1 at 0.9253 0.1319 0.4635; neighbours 3 C at 1.34–1.49 Å
C ×1 at 0.0691 0.8650 0.5355; neighbours 3 C at 1.34–1.49 Å
C ×1 at 0.8795 0.2593 0.4988; neighbours 3 C at 1.38–1.49 Å
C ×1 at 0.1104 0.7362 0.4986; neighbours 3 C at 1.38–1.49 Å
C ×1 at 0.9848 0.1559 0.5893; neighbours 3 C at 1.34–1.49 Å
C ×1 at 0.0113 0.8424 0.4098; neighbours 3 C at 1.34–1.49 Å
C ×1 at 0.7499 0.1815 0.0642; neighbours 3 C at 1.32–1.51 Å
C ×1 at 0.2540 0.8180 0.9341; neighbours 3 C at 1.32–1.51 Å
C ×1 at 0.8382 0.1851 0.1666; neighbours 3 C at 1.32–1.68 Å
C ×1 at 0.1749 0.8129 0.8297; neighbours 3 C at 1.32–1.68 Å
C ×1 at 0.7154 0.0523 0.0604; neighbours 3 C at 1.32–1.68 Å
C ×1 at 0.2736 0.9478 0.9400; neighbours 3 C at 1.32–1.68 Å
C ×1 at 0.8051 0.0551 0.1626; neighbours 3 C at 1.32–1.52 Å
C ×1 at 0.1941 0.9440 0.8360; neighbours 3 C at 1.32–1.52 Å
C ×1 at 0.8808 0.8755 0.2207; neighbours 3 C at 1.38–1.47 Å
C ×1 at 0.1177 0.1231 0.7782; neighbours 3 C at 1.38–1.47 Å
C ×1 at 0.8605 0.9953 0.2379; neighbours 3 C at 1.38–1.49 Å
C ×1 at 0.1376 0.0032 0.7608; neighbours 3 C at 1.38–1.49 Å
C ×1 at 0.9444 0.9049 0.3454; neighbours 3 C at 1.34–1.49 Å
C ×1 at 0.0535 0.0937 0.6536; neighbours 3 C at 1.34–1.49 Å
C ×1 at 0.9159 0.0337 0.3662; neighbours 3 C at 1.34–1.49 Å
C ×1 at 0.0812 0.9643 0.6326; neighbours 3 C at 1.34–1.49 Å
C ×1 at 0.3797 0.5789 0.6684; neighbours 3 C at 1.32–1.51 Å
C ×1 at 0.6361 0.4369 0.3434; neighbours 3 C at 1.32–1.51 Å
C ×1 at 0.1954 0.6646 0.5561; neighbours 3 C at 1.32–1.51 Å
C ×1 at 0.7827 0.3208 0.4348; neighbours 3 C at 1.32–1.53 Å
C ×1 at 0.2246 0.5566 0.5583; neighbours 3 C at 1.32–1.67 Å
C ×1 at 0.7435 0.4487 0.4449; neighbours 3 C at 1.32–1.69 Å
C ×1 at 0.3462 0.6863 0.6672; neighbours 3 C at 1.32–1.67 Å
C ×1 at 0.6758 0.3107 0.3335; neighbours 3 C at 1.32–1.69 Å
C ×1 at 0.8961 0.3743 0.7201; neighbours 2 O at 1.25 Å, 1 C at 1.47 Å
C ×1 at 0.1024 0.6257 0.2780; neighbours 2 O at 1.25 Å, 1 C at 1.47 Å
C ×1 at 0.7102 0.2570 0.9981; neighbours 2 O at 1.25 Å, 1 C at 1.45 Å
C ×1 at 0.2958 0.7441 0.0015; neighbours 2 O at 1.25 Å, 1 C at 1.45 Å
C ×1 at 0.8347 0.7594 0.1177; neighbours 2 O at 1.25 Å, 1 C at 1.47 Å
C ×1 at 0.1667 0.2387 0.8818; neighbours 2 O at 1.25 Å, 1 C at 1.47 Å
C ×1 at 0.4728 0.5193 0.7401; neighbours 2 O at 1.26 Å, 1 C at 1.44 Å
C ×1 at 0.5319 0.4875 0.2659; neighbours 2 O at 1.26 Å, 1 C at 1.45 Å
O ×1 at 0.9366 0.4853 0.7361; neighbours 1 C at 1.25 Å, 1 Cr at 2.01 Å
O ×1 at 0.0713 0.5145 0.2628; neighbours 1 C at 1.25 Å, 1 Cr at 2.02 Å
O ×1 at 0.8084 0.3659 0.0424; neighbours 1 C at 1.27 Å, 1 Cr at 2.01 Å
O ×1 at 0.2056 0.6335 0.9568; neighbours 1 C at 1.27 Å, 1 Cr at 2.01 Å
O ×1 at 0.8932 0.7598 0.0280; neighbours 1 C at 1.25 Å, 1 Cr at 2.01 Å
O ×1 at 0.1195 0.2369 0.9736; neighbours 1 C at 1.25 Å, 1 Cr at 2.01 Å
O ×1 at 0.5937 0.5896 0.8344; neighbours 1 C at 1.27 Å, 1 Cr at 1.98 Å
O ×1 at 0.4183 0.4109 0.1723; neighbours 1 C at 1.26 Å, 1 Cr at 2.00 Å
O ×1 at 0.8150 0.3357 0.7879; neighbours 1 C at 1.27 Å, 1 Cr at 2.00 Å
O ×1 at 0.1795 0.6665 0.2105; neighbours 1 C at 1.27 Å, 1 Cr at 2.00 Å
O ×1 at 0.5829 0.2129 0.9027; neighbours 1 C at 1.25 Å, 1 Cr at 2.03 Å
O ×1 at 0.4170 0.7919 0.0988; neighbours 1 C at 1.25 Å, 1 Cr at 2.02 Å
O ×1 at 0.7392 0.6663 0.1256; neighbours 1 C at 1.27 Å, 1 Cr at 2.00 Å
O ×1 at 0.2546 0.3333 0.8727; neighbours 1 C at 1.27 Å, 1 Cr at 2.00 Å
O ×1 at 0.4291 0.4049 0.7069; neighbours 1 C at 1.26 Å, 1 Cr at 2.02 Å
O ×1 at 0.5627 0.6018 0.2957; neighbours 1 C at 1.26 Å, 1 Cr at 2.01 Å
Volume 223.6 Å³ per formula unit, formation energy 0.038 eV/atom

* * *

Crystal structure (±0.7 kcal/mol per atom)

CrC2P4O2
Space group P-1 (No. 2), 18 atoms in the conventional cell
Cell: a = 6.498 Å, b = 6.601 Å, c = 10.398 Å, α = 87.08 °, β = 74.88 °, γ = 73.24 °
Cr ×2 at 0.1528 0.2173 0.7296; neighbours 2 C at 1.87 Å, 4 P at 2.27–2.35 Å
P ×2 at 0.3778 0.0411 0.8587; neighbours 1 P at 2.01 Å, 1 Cr at 2.28 Å
P ×2 at 0.3654 0.2778 0.5291; neighbours 1 P at 2.01 Å, 1 Cr at 2.27 Å
P ×2 at 0.1368 0.5393 0.6202; neighbours 1 P at 2.01 Å, 1 Cr at 2.35 Å
P ×2 at 0.1544 0.8970 0.8392; neighbours 1 P at 2.01 Å, 1 Cr at 2.35 Å
C ×2 at 0.9263 0.4185 0.8485; neighbours 1 O at 1.15 Å, 1 Cr at 1.88 Å
C ×2 at 0.9439 0.1230 0.6739; neighbours 1 O at 1.15 Å, 1 Cr at 1.87 Å
O ×2 at 0.7872 0.5333 0.9247; neighbours 1 C at 1.15 Å
O ×2 at 0.8178 0.0718 0.6335; neighbours 1 C at 1.15 Å
Volume 206.1 Å³ per formula unit, formation energy -18 kcal/mol